Crystal structures (computed, machine-learned potential, ±1.2 kcal/mol per atom)

NaCoN
Space group P-1 (No. 2), 12 atoms in the conventional cell
Cell: a = 3.533 Å, b = 6.533 Å, c = 8.483 Å, α = 72.72 °, β = 88.78 °, γ = 74.92 °
Na ×2; neighbours 4 N at 2.44–2.87 Å
Na ×2; neighbours 4 N at 2.43–3.11 Å
Co ×2; neighbours 2 N at 1.66–1.77 Å, 2 Co at 2.48 Å
Co ×2; neighbours 2 N at 1.78 Å, 3 Co at 2.48 Å
N ×2; neighbours 1 Co at 1.66 Å, 5 Na at 2.43–2.50 Å
N ×2; neighbours 3 Co at 1.77–1.78 Å, 3 Na at 2.44–3.11 Å
Volume 45.1 Å³ per formula unit, formation energy 16 kcal/mol

Fe10O19F
Space group P1 (No. 1), 30 atoms in the conventional cell
Cell: a = 4.588 Å, b = 5.374 Å, c = 12.171 Å, α = 99.27 °, β = 90.53 °, γ = 90.69 °
Fe ×1; neighbours 6 O at 1.85–2.10 Å
Fe ×1; neighbours 6 O at 1.85–2.03 Å
Fe ×1; neighbours 6 O at 1.84–2.05 Å
Fe ×1; neighbours 6 O at 1.85–2.13 Å
Fe ×1; neighbours 5 O at 1.86–1.91 Å, 1 F at 2.11 Å
Fe ×1; neighbours 6 O at 1.84–2.02 Å
Fe ×1; neighbours 5 O at 1.89–2.00 Å, 1 F at 2.02 Å
Fe ×1; neighbours 6 O at 1.83–2.02 Å
Fe ×1; neighbours 5 O at 1.80–2.01 Å, 1 F at 1.99 Å
Fe ×1; neighbours 6 O at 1.82–2.02 Å
O ×1; neighbours 3 Fe at 1.84–2.04 Å
O ×1; neighbours 3 Fe at 1.84–1.91 Å
O ×1; neighbours 3 Fe at 1.80–2.02 Å
O ×1; neighbours 3 Fe at 1.83–2.10 Å
O ×1; neighbours 3 Fe at 1.82–2.03 Å
O ×1; neighbours 3 Fe at 1.84–2.02 Å
O ×1; neighbours 3 Fe at 1.85–2.01 Å
O ×1; neighbours 3 Fe at 1.86–1.99 Å
O ×1; neighbours 3 Fe at 1.86–2.00 Å
O ×1; neighbours 3 Fe at 1.85–2.02 Å
O ×1; neighbours 3 Fe at 1.85–2.02 Å
O ×1; neighbours 3 Fe at 1.85–1.99 Å
O ×1; neighbours 3 Fe at 1.85–2.01 Å
O ×1; neighbours 3 Fe at 1.85–2.01 Å
O ×1; neighbours 3 Fe at 1.86–2.01 Å
O ×1; neighbours 3 Fe at 1.84–2.05 Å
O ×1; neighbours 3 Fe at 1.82–1.97 Å
O ×1; neighbours 3 Fe at 1.84–2.13 Å
O ×1; neighbours 3 Fe at 1.84–2.03 Å
F ×1; neighbours 3 Fe at 1.99–2.11 Å
Volume 296.1 Å³ per formula unit, formation energy −931 kcal/mol